## Crystal structures (computed, ±0.05 eV per atom)

HfTc
Space group Pm-3m (No. 221), 2 atoms in the conventional cell
Cell: a = 3.242 Å
Hf ×1 at 0.5000 0.5000 0.5000; neighbours 8 Tc at 2.81 Å, 6 Hf at 3.24 Å
Tc ×1 at 0.0000 0.0000 0.0000; neighbours 8 Hf at 2.81 Å, 6 Tc at 3.24 Å
Volume 34.1 Å³ per formula unit, formation energy -0.96 eV per formula unit

ZnSn2H12O6F6
Space group P-1 (No. 2), 27 atoms in the conventional cell
Cell: a = 6.500 Å, b = 7.032 Å, c = 7.738 Å, α = 112.02 °, β = 91.71 °, γ = 106.13 °
Zn ×1 at 0.0000 0.0000 0.0000; neighbours 4 O at 1.99–2.07 Å, 2 F at 2.19 Å
Sn ×2 at 0.6714 0.2981 0.6189; neighbours 1 H at 1.88 Å, 2 F at 2.09–2.11 Å
H ×2 at 0.8037 0.9429 0.6353; neighbours 1 F at 0.97 Å
H ×2 at 0.6807 0.7404 0.0623; neighbours 1 O at 0.98 Å
H ×2 at 0.6564 0.1554 0.9636; neighbours 1 O at 0.99 Å
H ×2 at 0.8382 0.3980 0.2388; neighbours 1 O at 0.99 Å
H ×2 at 0.1118 0.3253 0.9130; neighbours 1 O at 0.98 Å
H ×2 at 0.6928 0.0180 0.5385; neighbours 1 Sn at 1.88 Å
O ×2 at 0.8152 0.7292 0.0118; neighbours 2 H at 0.98 Å, 1 Zn at 1.99 Å
O ×2 at 0.7310 0.2644 0.2330; neighbours 1 H at 0.99 Å, 1 O at 1.44 Å
O ×2 at 0.7365 0.1131 0.0472; neighbours 1 H at 0.99 Å, 1 O at 1.44 Å, 1 Zn at 2.07 Å
F ×2 at 0.9845 0.3885 0.7658; neighbours 1 Sn at 2.11 Å
F ×2 at 0.5481 0.2454 0.8493; neighbours 1 Sn at 2.09 Å
F ×2 at 0.8743 0.8779 0.7001; neighbours 1 H at 0.97 Å, 1 Zn at 2.19 Å
Volume 311.4 Å³ per formula unit, formation energy -30.81 eV per formula unit

TbP5O14
Space group P2_1/c (No. 14), 80 atoms in the conventional cell
Cell: a = 8.674 Å, b = 8.836 Å, c = 12.858 Å, β = 90.72 °
Tb ×4 at 0.2221 0.6911 0.5017; neighbours 8 O at 2.32–2.45 Å
P ×4 at 0.4912 0.5037 0.3289; neighbours 4 O at 1.47–1.62 Å
P ×4 at 0.2514 0.4536 0.1656; neighbours 4 O at 1.46–1.56 Å
P ×4 at 0.1847 0.2442 0.0001; neighbours 4 O at 1.47–1.61 Å
P ×4 at 0.2772 0.4478 0.8359; neighbours 4 O at 1.46–1.56 Å
P ×4 at 0.0110 0.4924 0.7022; neighbours 4 O at 1.47–1.60 Å
O ×4 at 0.5852 0.3840 0.3772; neighbours 1 P at 1.47 Å, 1 Tb at 2.36 Å
O ×4 at 0.4221 0.6259 0.3906; neighbours 1 P at 1.47 Å, 1 Tb at 2.33 Å
O ×4 at 0.3574 0.4211 0.2613; neighbours 2 P at 1.55–1.62 Å
O ×4 at 0.2802 0.5937 0.1087; neighbours 1 P at 1.46 Å, 1 Tb at 2.40 Å
O ×4 at 0.2754 0.3057 0.1019; neighbours 2 P at 1.56–1.61 Å
O ×4 at 0.2078 0.0794 0.9990; neighbours 1 P at 1.47 Å, 1 Tb at 2.39 Å
O ×4 at 0.9695 0.8144 0.5072; neighbours 1 P at 1.48 Å, 1 Tb at 2.45 Å
O ×4 at 0.9144 0.1199 0.1476; neighbours 1 P at 1.47 Å, 1 Tb at 2.33 Å
O ×4 at 0.0890 0.8825 0.1489; neighbours 1 P at 1.47 Å, 1 Tb at 2.32 Å
O ×4 at 0.1346 0.1029 0.2690; neighbours 2 P at 1.56–1.60 Å
O ×4 at 0.9154 0.9325 0.2944; neighbours 2 P at 1.55–1.60 Å
O ×4 at 0.2668 0.9028 0.3835; neighbours 1 P at 1.46 Å, 1 Tb at 2.44 Å
O ×4 at 0.2968 0.1865 0.4132; neighbours 2 P at 1.56–1.61 Å
O ×4 at 0.4176 0.0829 0.2650; neighbours 2 P at 1.55–1.61 Å
Volume 246.3 Å³ per formula unit, formation energy -53.23 eV per formula unit

SrTbEuVO6
Space group F-43m (No. 216), 40 atoms in the conventional cell
Cell: a = 8.108 Å
Sr ×4 at 0.5000 0.5000 0.5000; neighbours 12 O at 2.87 Å
Tb ×4 at 0.2500 0.2500 0.2500; neighbours 6 O at 2.18 Å
Eu ×4 at 0.0000 0.0000 0.0000; neighbours 12 O at 2.87 Å
V ×4 at 0.7500 0.7500 0.7500; neighbours 6 O at 1.87 Å
O ×24 at 0.5190 0.7500 0.7500; neighbours 1 V at 1.87 Å, 1 Tb at 2.18 Å, 2 Sr at 2.87 Å, 2 Eu at 2.87 Å
Volume 133.3 Å³ per formula unit, formation energy -31.18 eV per formula unit